Crystal structures (computed, from a machine-learned potential, ±0.9 kcal/mol per atom)

Na3TmSi3O9
Space group P2_12_12_1 (No. 19), 256 atoms in the conventional cell
Cell: a = 14.940 Å, b = 15.041 Å, c = 15.098 Å
Na: neighbours 4 to 7 O at 2.24–3.00 Å
Tm: neighbours 6 O at 2.19–2.27 Å
Si: neighbours 4 O at 1.58–1.67 Å
O: neighbours 1 to 2 Si at 1.58–1.67 Å, 0 to 1 Tm at 2.19–2.27 Å, 1 to 3 Na at 2.24–3.00 Å
Volume 212.0 Å³ per formula unit, formation energy -1137 kcal/mol

---

Na7U5Si4O24
Space group P-1 (No. 2), 40 atoms in the conventional cell
Cell: a = 6.783 Å, b = 6.942 Å, c = 11.835 Å, α = 95.47 °, β = 98.23 °, γ = 90.82 °
Na ×1 at 0.5000 0.0000 0.0000
Na ×2 at 0.2494 0.5193 0.9843
Na ×2 at 0.2428 0.9878 0.4459
Na ×2 at 0.2496 0.4919 0.4408
U ×1 at 0.0000 0.0000 0.0000
U ×2 at 0.8244 0.2154 0.2817
U ×2 at 0.5586 0.7108 0.2722
Si ×2 at 0.3503 0.1967 0.2375
Si ×2 at 0.0115 0.7162 0.2299
O ×2 at 0.1654 0.2189 0.3087
O ×2 at 0.5088 0.0372 0.2848
O ×2 at 0.5019 0.3842 0.2594
O ×2 at 0.7323 0.8577 0.8976
O ×2 at 0.9838 0.2697 0.9065
O ×2 at 0.8708 0.5307 0.2465
O ×2 at 0.2314 0.7132 0.3000
O ×2 at 0.8828 0.8927 0.2828
O ×2 at 0.7965 0.1602 0.1108
O ×2 at 0.8531 0.2577 0.4430
O ×2 at 0.5119 0.6976 0.1102
O ×2 at 0.6065 0.7242 0.4341
Volume 548.8 Å³ per formula unit, formation energy -2861 kcal/mol